## Lowest-energy products of mixtures of solids, 0 K (computed)

RbBr + Hf: no products of lower energy found

ZnCl2 + 2 LiCl ⟶ Li2ZnCl4
Formation energies (kJ/mol): ZnCl2 -420; LiCl -410; Li2ZnCl4 -1246.
ΔE = 1×(-1246) − 1×(-420) − 2×(-410) = -6 ± 5 kJ/mol

4 PbF2 + 4 AuF3 ⟶ Au + Au3F8 + 4 PbF3
Formation energies (kJ/mol): PbF2 -672.0; AuF3 -370.2; Au 0.0; Au3F8 -995.9; PbF3 -812.4.
ΔE = 1×(0.0) + 1×(-995.9) + 4×(-812.4) − 4×(-672.0) − 4×(-370.2) ≈ -77 ± 50 kJ/mol

NiCl2 + PCl5: no products of lower energy found

Pr2Te3 + Os: no products of lower energy found

As2Se3 + HfSe2: no products of lower energy found

SnI2 + AlI3: no products of lower energy found

Rh2S3 + BaS: no products of lower energy found